Relaxed crystal structures (computed, machine-learned potential, ±0.03 eV per atom)

LiV2O5
Space group Pnnm (No. 58), 32 atoms in the conventional cell
Cell: a = 9.832 Å, b = 11.157 Å, c = 3.612 Å
Li ×4 at 0.3928 0.7534 0.5000; neighbours 6 O at 1.98–2.46 Å
V ×4 at 0.6996 0.6045 0.5000; neighbours 5 O at 1.61–1.97 Å
V ×4 at 0.7912 0.4034 0.0000; neighbours 5 O at 1.60–1.97 Å
O ×4 at 0.7575 0.9319 0.0000; neighbours 3 V at 1.90–1.97 Å, 1 Li at 2.46 Å
O ×4 at 0.0391 0.8691 0.0000; neighbours 1 V at 1.61 Å, 1 Li at 1.98 Å
O ×4 at 0.4509 0.1220 0.5000; neighbours 1 V at 1.60 Å, 1 Li at 2.07 Å
O ×4 at 0.2133 0.2407 0.5000; neighbours 2 V at 1.78–1.93 Å, 2 Li at 2.09 Å
O ×4 at 0.7627 0.5778 0.0000; neighbours 3 V at 1.93–1.97 Å, 1 Li at 2.28 Å
Volume 99.1 Å³ per formula unit, formation energy -19.57 eV per formula unit

LiV3O8
Space group P1 (No. 1), 12 atoms in the conventional cell
Cell: a = 5.054 Å, b = 5.359 Å, c = 6.307 Å, α = 90.19 °, β = 95.41 °, γ = 116.67 °
Li ×1 at 0.0016 0.8119 0.0175; neighbours 4 O at 1.96–2.10 Å
V ×1 at 0.5724 0.3501 0.2540; neighbours 4 O at 1.62–1.87 Å
V ×1 at 0.4143 0.6915 0.7326; neighbours 4 O at 1.62–1.86 Å
V ×1 at 0.0003 0.0476 0.5102; neighbours 6 O at 1.68–2.07 Å
O ×1 at 0.7893 0.2006 0.4191; neighbours 2 V at 1.68–1.87 Å
O ×1 at 0.2939 0.3189 0.6491; neighbours 2 V at 1.70–1.86 Å
O ×1 at 0.6891 0.3893 0.0205; neighbours 1 V at 1.62 Å, 1 Li at 2.10 Å
O ×1 at 0.3150 0.7039 0.9677; neighbours 1 V at 1.62 Å, 1 Li at 1.96 Å
O ×1 at 0.8112 0.8915 0.7513; neighbours 2 V at 1.79–1.87 Å, 1 Li at 2.00 Å
O ×1 at 0.1931 0.1083 0.2466; neighbours 2 V at 1.76–1.96 Å, 1 Li at 1.97 Å
O ×1 at 0.6877 0.6722 0.3653; neighbours 2 V at 1.68–2.06 Å
O ×1 at 0.2320 0.8140 0.5660; neighbours 2 V at 1.66–2.07 Å
Volume 151.8 Å³ per formula unit, formation energy -27.56 eV per formula unit

Li8VO6
Space group P-1 (No. 2), 30 atoms in the conventional cell
Cell: a = 5.279 Å, b = 5.288 Å, c = 10.286 Å, α = 89.97 °, β = 75.40 °, γ = 60.71 °
Li ×2 at 0.3286 0.8504 0.4902; neighbours 6 O at 2.03–2.34 Å
Li ×2 at 0.3652 0.3134 0.9896; neighbours 6 O at 2.03–2.41 Å
Li ×2 at 0.2395 0.6918 0.1791; neighbours 4 O at 1.87–2.00 Å
Li ×2 at 0.2340 0.1833 0.6776; neighbours 4 O at 1.86–2.05 Å
Li ×2 at 0.1066 0.0888 0.3200; neighbours 4 O at 1.86–1.98 Å
Li ×2 at 0.0984 0.5836 0.8283; neighbours 4 O at 1.87–2.11 Å
Li ×2 at 0.4886 0.4310 0.3254; neighbours 4 O at 1.87–2.06 Å
Li ×2 at 0.4908 0.9152 0.8192; neighbours 4 O at 1.85–1.99 Å
V ×1 at 0.0000 0.5000 0.5000; neighbours 6 O at 1.90–2.02 Å
V ×1 at 0.0000 0.0000 0.0000; neighbours 6 O at 1.90–2.02 Å
O ×2 at 0.0903 0.7649 0.3820; neighbours 6 Li at 1.86–2.21 Å, 1 V at 2.01 Å
O ×2 at 0.0886 0.2453 0.8852; neighbours 6 Li at 1.89–2.41 Å, 1 V at 1.90 Å
O ×2 at 0.2328 0.0347 0.1185; neighbours 6 Li at 1.86–2.23 Å, 1 V at 2.00 Å
O ×2 at 0.2195 0.5272 0.6145; neighbours 6 Li at 1.88–2.34 Å, 1 V at 1.90 Å
O ×2 at 0.6207 0.3538 0.1167; neighbours 6 Li at 1.85–2.18 Å, 1 V at 2.02 Å
O ×2 at 0.6174 0.8489 0.6175; neighbours 6 Li at 1.86–2.24 Å, 1 V at 2.02 Å
Volume 119.9 Å³ per formula unit, formation energy -33.20 eV per formula unit

LiV2O4
Space group Fd-3m (No. 227), 56 atoms in the conventional cell, origin choice 2
Cell: a = 8.209 Å
Li ×8 at 0.8750 0.8750 0.8750; neighbours 4 O at 1.93 Å
V ×16 at 0.7500 0.2500 0.0000; neighbours 6 O at 1.97 Å
O ×32 at 0.7608 0.7608 0.2608; neighbours 1 Li at 1.93 Å, 3 V at 1.97 Å
Volume 69.1 Å³ per formula unit, formation energy -17.66 eV per formula unit
Same arrangement of atoms: MgFe2S4, NaSn2O4, CdY2Se4, ZnCo2S4

Li6V5O12
Space group P1 (No. 1), 23 atoms in the conventional cell
Cell: a = 4.905 Å, b = 4.944 Å, c = 9.359 Å, α = 94.71 °, β = 93.02 °, γ = 116.40 °
Li ×1 at 0.2480 0.7725 0.0044; neighbours 6 O at 1.93–2.37 Å
Li ×1 at 0.1496 0.3369 0.7532; neighbours 6 O at 1.96–2.21 Å
Li ×1 at 0.3145 0.1335 0.2433; neighbours 6 O at 1.91–2.43 Å
Li ×1 at 0.6670 0.8584 0.2515; neighbours 6 O at 1.97–2.23 Å
Li ×1 at 0.8567 0.6650 0.7499; neighbours 6 O at 1.91–2.36 Å
Li ×1 at 0.9218 0.0821 0.0004; neighbours 6 O at 2.00–2.13 Å
V ×1 at 0.0792 0.9317 0.5025; neighbours 6 O at 1.84–2.03 Å, 1 V at 2.82 Å
V ×1 at 0.4264 0.5636 0.4977; neighbours 6 O at 1.94–2.09 Å, 1 V at 2.82 Å
V ×1 at 0.5801 0.4314 0.0021; neighbours 6 O at 1.94–2.07 Å, 2 V at 2.85–2.87 Å
V ×1 at 0.5101 0.9954 0.7624; neighbours 6 O at 1.77–2.09 Å, 1 V at 2.87 Å
V ×1 at 0.9905 0.4819 0.2418; neighbours 6 O at 1.82–2.03 Å, 1 V at 2.85 Å
O ×1 at 0.1743 0.6731 0.6284; neighbours 2 Li at 1.96–2.07 Å, 3 V at 1.99 Å
O ×1 at 0.3230 0.8295 0.3746; neighbours 3 V at 1.93–2.03 Å, 2 Li at 2.03–2.05 Å
O ×1 at 0.0664 0.2190 0.3766; neighbours 2 Li at 1.94–2.17 Å, 3 V at 1.94–2.03 Å
O ×1 at 0.2725 0.4613 0.1278; neighbours 2 V at 1.82–2.01 Å, 4 Li at 2.04–2.23 Å
O ×1 at 0.2447 0.0756 0.8795; neighbours 2 V at 1.90–2.00 Å, 4 Li at 1.98–2.27 Å
O ×1 at 0.5411 0.7296 0.8689; neighbours 2 V at 1.77–2.07 Å, 4 Li at 2.03–2.18 Å
O ×1 at 0.4241 0.2572 0.6186; neighbours 3 V at 1.93–2.09 Å, 2 Li at 2.03–2.36 Å
O ×1 at 0.7903 0.9315 0.6199; neighbours 3 V at 1.84–2.09 Å, 2 Li at 1.98–2.21 Å
O ×1 at 0.7384 0.5770 0.3762; neighbours 3 V at 1.94–2.03 Å, 2 Li at 2.02–2.43 Å
O ×1 at 0.6429 0.1618 0.1349; neighbours 2 V at 1.89–2.00 Å, 4 Li at 1.91–2.24 Å
O ×1 at 0.9255 0.7557 0.1194; neighbours 4 Li at 1.93–2.17 Å, 2 V at 1.94–1.96 Å
O ×1 at 0.8327 0.3564 0.8661; neighbours 4 Li at 1.91–2.37 Å, 2 V at 1.92–1.95 Å
Volume 201.6 Å³ per formula unit, formation energy -57.03 eV per formula unit

LiV3O8
Space group P1 (No. 1), 24 atoms in the conventional cell
Cell: a = 3.604 Å, b = 6.619 Å, c = 11.771 Å, α = 75.89 °, β = 89.41 °, γ = 89.54 °
Li ×1 at 0.0637 0.1774 0.3218; neighbours 5 O at 1.99–2.42 Å
Li ×1 at 0.4992 0.5308 0.0501; neighbours 4 O at 1.94–2.15 Å
V ×1 at 0.5252 0.2616 0.7980; neighbours 6 O at 1.58–2.30 Å
V ×1 at 0.9989 0.6986 0.4638; neighbours 5 O at 1.57–1.98 Å
V ×1 at 0.4873 0.1205 0.0761; neighbours 6 O at 1.63–2.28 Å
V ×1 at 0.0029 0.8726 0.9194; neighbours 6 O at 1.57–2.36 Å
V ×1 at 0.4997 0.3126 0.5355; neighbours 5 O at 1.62–1.97 Å
V ×1 at 0.9621 0.7372 0.2008; neighbours 6 O at 1.61–2.18 Å
O ×1 at 0.0047 0.1826 0.8259; neighbours 3 V at 1.81–2.08 Å
O ×1 at 0.4894 0.3274 0.9564; neighbours 2 V at 1.71–2.02 Å, 1 Li at 1.94 Å
O ×1 at 0.4995 0.6125 0.4587; neighbours 3 V at 1.89–1.97 Å
O ×1 at 0.5260 0.4966 0.7264; neighbours 1 V at 1.58 Å
O ×1 at 0.0020 0.8781 0.3225; neighbours 2 V at 1.79–1.90 Å, 1 Li at 1.99 Å
O ×1 at 0.9962 0.8379 0.5547; neighbours 1 V at 1.57 Å
O ×1 at 0.9894 0.0396 0.0750; neighbours 4 V at 1.88–2.36 Å
O ×1 at 0.0087 0.7546 0.8183; neighbours 1 V at 1.57 Å
O ×1 at 0.4773 0.2414 0.1814; neighbours 1 V at 1.63 Å, 2 Li at 2.15–2.18 Å
O ×1 at 0.5019 0.9438 0.9324; neighbours 4 V at 1.88–2.30 Å
O ×1 at 0.5019 0.1838 0.4352; neighbours 1 V at 1.62 Å, 2 Li at 2.09–2.42 Å
O ×1 at 0.4974 0.1359 0.6709; neighbours 2 V at 1.73–1.88 Å
O ×1 at 0.9757 0.5005 0.2782; neighbours 1 V at 1.61 Å, 1 Li at 2.10 Å
O ×1 at 0.9995 0.3979 0.5418; neighbours 3 V at 1.89–1.98 Å
O ×1 at 0.0028 0.6577 0.0495; neighbours 2 V at 1.82–1.98 Å, 2 Li at 1.97–2.01 Å
O ×1 at 0.4887 0.8031 0.1742; neighbours 3 V at 1.77–2.14 Å
Volume 136.2 Å³ per formula unit, formation energy -28.37 eV per formula unit

LiVO3
Space group C2/c (No. 15), 40 atoms in the conventional cell
Cell: a = 9.934 Å, b = 9.296 Å, c = 5.590 Å, β = 111.98 °
Li ×4 at 0.5000 0.3921 0.7500; neighbours 6 O at 2.09–2.44 Å
Li ×4 at 0.5000 0.7151 0.7500; neighbours 4 O at 1.94–2.03 Å
O ×8 at 0.1343 0.5430 0.9907; neighbours 2 V at 1.77 Å
O ×8 at 0.6255 0.4074 0.1438; neighbours 1 V at 1.66 Å, 3 Li at 1.94–2.44 Å
O ×8 at 0.3724 0.7506 0.3758; neighbours 1 V at 1.65 Å, 2 Li at 2.03–2.13 Å
V ×8 at 0.1939 0.5904 0.7390; neighbours 4 O at 1.65–1.79 Å
Volume 59.8 Å³ per formula unit, formation energy -12.12 eV per formula unit

Li3V8O16
Space group P1 (No. 1), 54 atoms in the conventional cell
Cell: a = 8.225 Å, b = 8.250 Å, c = 10.089 Å, α = 65.94 °, β = 65.97 °, γ = 89.94 °
Li ×1 at 0.8078 0.0538 0.6325; neighbours 4 O at 1.96 Å
Li ×1 at 0.0684 0.8116 0.1323; neighbours 4 O at 1.96–2.00 Å
Li ×1 at 0.3145 0.5674 0.6256; neighbours 4 O at 1.94 Å
Li ×1 at 0.6887 0.4394 0.3763; neighbours 4 O at 1.95–1.99 Å
Li ×1 at 0.9381 0.1909 0.8760; neighbours 4 O at 1.92–1.95 Å
Li ×1 at 0.5649 0.3207 0.1213; neighbours 4 O at 1.92–1.98 Å
V ×1 at 0.7367 0.7522 0.9933; neighbours 6 O at 1.75–2.07 Å, 1 V at 2.85 Å
V ×1 at 0.4859 0.0014 0.4931; neighbours 6 O at 1.76–2.04 Å, 2 V at 2.86 Å
V ×1 at 0.1357 0.8671 0.7697; neighbours 6 O at 1.76–2.07 Å, 3 V at 2.84–2.87 Å
V ×1 at 0.7316 0.7470 0.5226; neighbours 6 O at 1.74–2.07 Å, 2 V at 2.83 Å
V ×1 at 0.8986 0.6387 0.7341; neighbours 6 O at 1.77–2.05 Å, 2 V at 2.84–2.87 Å
V ×1 at 0.6336 0.8756 0.2434; neighbours 6 O at 1.94–2.06 Å, 2 V at 2.84–2.86 Å
V ×1 at 0.9920 0.4961 0.0075; neighbours 6 O at 1.98–2.04 Å, 2 V at 2.85–2.87 Å
V ×1 at 0.3763 0.6198 0.2505; neighbours 6 O at 1.97–2.05 Å, 1 V at 2.85 Å
V ×1 at 0.2545 0.2702 0.9946; neighbours 6 O at 1.78–2.04 Å, 2 V at 2.85 Å
V ×1 at 0.0024 0.4969 0.5013; neighbours 6 O at 1.96–2.06 Å, 2 V at 2.85–2.87 Å
V ×1 at 0.6290 0.3758 0.7486; neighbours 6 O at 1.96–2.07 Å, 1 V at 2.83 Å
V ×1 at 0.2491 0.2542 0.5087; neighbours 6 O at 1.90–2.03 Å, 3 V at 2.85–2.87 Å
V ×1 at 0.3741 0.1277 0.7566; neighbours 6 O at 1.96–2.04 Å, 1 V at 2.84 Å
V ×1 at 0.1252 0.3523 0.2638; neighbours 6 O at 1.78–2.02 Å, 2 V at 2.85–2.87 Å
V ×1 at 0.4970 0.0092 0.0093; neighbours 6 O at 1.79–2.07 Å, 1 V at 2.84 Å
V ×1 at 0.8699 0.1191 0.2543; neighbours 6 O at 1.84–2.01 Å, 1 V at 2.86 Å
O ×1 at 0.3626 0.8895 0.7401; neighbours 3 V at 1.76–2.04 Å
O ×1 at 0.9871 0.7428 0.9967; neighbours 3 V at 1.90–2.07 Å, 1 Li at 2.00 Å
O ×1 at 0.7265 0.9970 0.4946; neighbours 3 V at 1.97–1.99 Å, 1 Li at 1.97 Å
O ×1 at 0.8977 0.8611 0.7607; neighbours 3 V at 1.95–2.00 Å, 1 Li at 1.96 Å
O ×1 at 0.8663 0.8877 0.2720; neighbours 3 V at 1.84–2.07 Å, 1 Li at 1.99 Å
O ×1 at 0.7671 0.5268 0.9767; neighbours 3 V at 1.94–2.00 Å, 1 Li at 1.95 Å
O ×1 at 0.5190 0.7704 0.4848; neighbours 3 V at 1.93–2.00 Å, 1 Li at 1.94 Å
O ×1 at 0.1115 0.6302 0.7673; neighbours 3 V at 1.91–1.98 Å, 1 Li at 1.94 Å
O ×1 at 0.3965 0.8716 0.2236; neighbours 3 V at 1.79–2.04 Å
O ×1 at 0.7369 0.9881 0.0080; neighbours 1 Li at 1.92 Å, 3 V at 1.94–2.01 Å
O ×1 at 0.9773 0.7356 0.5218; neighbours 3 V at 1.77–2.06 Å
O ×1 at 0.6501 0.6337 0.7319; neighbours 3 V at 1.74–2.07 Å
O ×1 at 0.7566 0.5122 0.5118; neighbours 1 Li at 1.96 Å, 3 V at 1.96–1.99 Å
O ×1 at 0.8730 0.3977 0.7388; neighbours 1 Li at 1.95 Å, 3 V at 1.97 Å
O ×1 at 0.5204 0.7618 0.0030; neighbours 3 V at 1.75–2.07 Å
O ×1 at 0.6239 0.6423 0.2339; neighbours 1 Li at 1.95 Å, 3 V at 1.97–1.99 Å
O ×1 at 0.2445 0.4931 0.4941; neighbours 3 V at 1.92–2.01 Å, 1 Li at 1.94 Å
O ×1 at 0.3829 0.3657 0.7627; neighbours 3 V at 1.92–1.99 Å, 1 Li at 1.94 Å
O ×1 at 0.1287 0.5918 0.2631; neighbours 1 Li at 1.96 Å, 3 V at 1.97–2.00 Å
O ×1 at 0.4965 0.2496 0.9886; neighbours 3 V at 1.91–1.98 Å, 1 Li at 1.92 Å
O ×1 at 0.0218 0.2532 0.4980; neighbours 3 V at 1.92–2.03 Å, 1 Li at 1.97 Å
O ×1 at 0.6040 0.1219 0.7728; neighbours 3 V at 1.95–2.01 Å, 1 Li at 1.96 Å
O ×1 at 0.3569 0.3727 0.2702; neighbours 3 V at 1.94–1.97 Å, 1 Li at 1.95 Å
O ×1 at 0.2649 0.0302 0.9951; neighbours 3 V at 1.97 Å, 1 Li at 1.98 Å
O ×1 at 0.2325 0.4708 0.0205; neighbours 3 V at 1.78–2.04 Å
O ×1 at 0.4771 0.2337 0.5131; neighbours 3 V at 1.90–2.02 Å, 1 Li at 1.99 Å
O ×1 at 0.1415 0.1171 0.7456; neighbours 1 Li at 1.94 Å, 3 V at 1.96 Å
O ×1 at 0.8874 0.3543 0.2493; neighbours 3 V at 1.92–2.02 Å, 1 Li at 1.96 Å
O ×1 at 0.1191 0.1487 0.2418; neighbours 3 V at 1.78–2.04 Å
O ×1 at 0.2612 0.0033 0.5193; neighbours 3 V at 1.76–2.07 Å
O ×1 at 0.0041 0.2520 0.0175; neighbours 1 Li at 1.95 Å, 3 V at 1.96–1.98 Å
O ×1 at 0.6307 0.1094 0.2599; neighbours 3 V at 1.94–2.00 Å, 1 Li at 1.98 Å
Volume 279.8 Å³ per formula unit, formation energy -66.96 eV per formula unit